# Crystal structures of CuSmO3 (computed, ±7 meV/atom)

1) R-3c, 54.2 Å³ per formula unit, energy above the lowest 71 meV/atom
   Sm: 12 O at 2.30–3.14 Å
   Cu: 6 O at 1.94 Å
   O: 2 Cu at 1.94 Å, 4 Sm at 2.30–3.14 Å
2) Pm-3m, 53.3 Å³ per formula unit, energy above the lowest 154 meV/atom
   Sm: 12 O at 2.66 Å
   Cu: 6 O at 1.88 Å
   O: 2 Cu at 1.88 Å, 4 Sm at 2.66 Å
3) Pnma, 58.4 Å³ per formula unit, energy above the lowest 0 meV/atom
   Sm: 9 O at 2.34–3.21 Å
   Cu: 6 O at 1.84–2.47 Å
   O: 2 Cu at 1.87 Å, 3 Sm at 2.34–3.21 Å
   O: 2 Cu at 1.84–2.47 Å, 3 Sm at 2.38–2.50 Å


# Crystal structures of CuSmW2O8

A) P-1, 151.0 Å³ per formula unit, energy above the lowest 1 meV/atom; a = 7.088 Å, b = 7.277 Å, c = 7.374 Å, α = 114.3 °, β = 116.3 °, γ = 90.5 °
   Sm: 8 O at 2.32–2.59 Å
   Cu: 4 O at 1.97–2.42 Å
   W: 6 O at 1.75–2.27 Å
   O: 1 to 3 W at 1.75–2.27 Å, 0 to 1 Cu at 1.97–2.42 Å, 0 to 2 Sm at 2.32–2.59 Å
B) P-1, 153.4 Å³ per formula unit, energy above the lowest 0 meV/atom; a = 7.196 Å, b = 7.312 Å, c = 7.386 Å, α = 115.0 °, β = 116.0 °, γ = 91.0 °
   Sm: 8 O at 2.36–2.65 Å
   Cu: 3 O at 1.88–2.31 Å
   W: 6 O at 1.75–2.34 Å
   O: 1 to 3 W at 1.75–2.34 Å, 0 to 2 Sm at 2.36–2.65 Å, 0 to 1 Cu at 1.88–2.31 Å


# Crystal structures of CuTbW2O8 (±1.9 kcal/mol)

A) P-1, 151.9 Å³ per formula unit, energy above the lowest 0.0 kcal/mol
   Tb: 8 O at 2.25–2.92 Å
   Cu: 2 to 4 O at 1.85–2.42 Å
   W: 6 O at 1.75–2.32 Å
   O: 1 to 2 W at 1.75–2.32 Å, 0 to 2 Tb at 2.25–2.92 Å, 0 to 1 Cu at 1.85–2.42 Å

B) P-1, 147.6 Å³ per formula unit, energy above the lowest 0.9 kcal/mol
   Tb: 8 O at 2.28–2.61 Å
   Cu: 4 O at 1.96–2.47 Å
   W: 6 O at 1.76–2.26 Å
   O: 1 to 3 W at 1.76–2.26 Å, 0 to 1 Cu at 1.96–2.47 Å, 0 to 2 Tb at 2.28–2.61 Å

C) P-1, 153.8 Å³ per formula unit, energy above the lowest 7.1 kcal/mol
   Tb: 8 O at 2.23–2.92 Å
   Cu: 2 to 4 O at 1.82–2.47 Å
   W: 6 O at 1.73–2.37 Å
   O: 1 to 2 W at 1.73–2.37 Å, 0 to 2 Tb at 2.23–2.92 Å, 0 to 1 Cu at 1.82–2.47 Å


# Crystal structures of CuTe (±1.3 kJ/mol)

a) Fm-3m, 40.0 Å³ per formula unit, energy above the lowest 14.0 kJ/mol
   Cu: 6 Te at 2.71 Å
   Te: 6 Cu at 2.71 Å

b) P4/nmm, 43.9 Å³ per formula unit, energy above the lowest 7.0 kJ/mol
   Cu: 4 Te at 2.60 Å, 4 Cu at 2.68 Å
   Te: 4 Cu at 2.60 Å

c) Pmmn, 43.8 Å³ per formula unit, energy above the lowest 0.0 kJ/mol
   Cu: 4 Te at 2.60–2.74 Å, 6 Cu at 2.63–3.13 Å
   Te: 4 Cu at 2.60–2.74 Å, 2 Te at 3.13 Å